Crystal structure (computed, ±0.03 eV per atom)

### MgCoMoS4
Space group Imm2 (No. 44), 28 atoms in the conventional cell
Cell: a = 6.734 Å, b = 7.156 Å, c = 10.323 Å
Mg ×2 at 0.0000 0.0000 0.1425; neighbours 4 S at 2.40–2.45 Å
Mg ×2 at 0.0000 0.5000 0.8831; neighbours 4 S at 2.36–2.40 Å
Co ×4 at 0.5000 0.7600 0.9953; neighbours 6 S at 2.30–2.35 Å
Mo ×4 at 0.2048 0.0000 0.7529; neighbours 6 S at 2.36–2.54 Å, 1 Mo at 2.76 Å
S ×4 at 0.0000 0.7204 0.2710; neighbours 1 Co at 2.32 Å, 1 Mg at 2.40 Å, 2 Mo at 2.54 Å
S ×4 at 0.2884 0.5000 0.0136; neighbours 2 Co at 2.35 Å, 1 Mg at 2.36 Å, 1 Mo at 2.47 Å
S ×4 at 0.5000 0.7633 0.2184; neighbours 1 Co at 2.30 Å, 2 Mo at 2.36 Å, 1 Mg at 2.40 Å
S ×4 at 0.2733 0.0000 0.9860; neighbours 2 Co at 2.30 Å, 1 Mg at 2.45 Å, 1 Mo at 2.45 Å
Volume 124.4 Å³ per formula unit, formation energy -5.55 eV per formula unit